# Crystal structure (computed, from a machine-learned potential, ±0.03 eV per atom)

### KLi2BO3
Space group Pnma (No. 62), 28 atoms in the conventional cell
Cell: a = 7.877 Å, b = 6.352 Å, c = 6.430 Å
K ×4 at 0.9993 0.7500 0.3933; neighbours 9 O at 2.60–3.45 Å
Li ×8 at 0.8596 0.5395 0.9673; neighbours 4 O at 1.85–2.03 Å
B ×4 at 0.8473 0.2500 0.1740; neighbours 3 O at 1.37–1.40 Å
O ×8 at 0.7920 0.4411 0.2474; neighbours 1 B at 1.37 Å, 2 Li at 1.85–1.98 Å, 4 K at 2.72–3.45 Å
O ×4 at 0.5379 0.7500 0.5084; neighbours 1 B at 1.40 Å, 4 Li at 1.95–2.03 Å, 1 K at 2.60 Å
Volume 80.4 Å³ per formula unit, formation energy -17.00 eV per formula unit